# Relaxed crystal structure (computed, ±0.05 eV/atom)

### Pd5HgAs
Space group P4/mmm (No. 123), 7 atoms in the conventional cell
Cell: a = 3.977 Å, c = 6.973 Å
Hg ×1 at 0.0000 0.0000 0.0000
As ×1 at 0.5000 0.5000 0.5000
Pd ×1 at 0.5000 0.5000 0.0000
Pd ×4 at 0.0000 0.5000 0.7096
Volume 110.3 Å³ per formula unit, formation energy -0.383 eV/atom

* * *

# Relaxed crystal structures

HfIr
Space group P4/mmm (No. 123), 2 atoms in the conventional cell
Cell: a = 3.073 Å, c = 3.607 Å
Hf ×1 at 0.0000 0.0000 0.0000; neighbours 8 Ir at 2.82 Å, 10 Hf at 3.07–4.35 Å
Ir ×1 at 0.5000 0.5000 0.5000; neighbours 8 Hf at 2.82 Å, 4 Ir at 3.07 Å
Volume 34.1 Å³ per formula unit, formation energy -0.907 eV/atom
Same arrangement of atoms: CeTl

NdB4
Space group P4/mbm (No. 127), 20 atoms in the conventional cell
Cell: a = 7.187 Å, c = 4.080 Å
Nd ×4 at 0.1840 0.6840 0.0000; neighbours 18 B at 2.76–3.09 Å, 7 Nd at 3.72–4.08 Å
B ×4 at 0.0875 0.4125 0.5000; neighbours 3 B at 1.74–1.78 Å, 6 Nd at 2.91–3.09 Å
B ×8 at 0.6750 0.5384 0.5000; neighbours 5 B at 1.74–1.82 Å, 4 Nd at 2.78–2.85 Å
B ×4 at 0.5000 0.5000 0.2039; neighbours 5 B at 1.66–1.77 Å, 4 Nd at 2.76 Å
Volume 52.7 Å³ per formula unit, formation energy -0.648 eV/atom
Same arrangement of atoms: PuB4, NpB4, DyB4, TbB4

Li5Co2O6
Space group Cmmm (No. 65), 52 atoms in the conventional cell
Cell: a = 12.452 Å, b = 12.556 Å, c = 3.382 Å
Li ×8 at 0.2388 0.1362 0.5000; neighbours 4 O at 1.86–2.47 Å
Li ×8 at 0.3961 0.2114 0.0000; neighbours 4 O at 1.90–1.99 Å
Li ×4 at 0.1757 0.0000 0.0000; neighbours 4 O at 1.92–1.96 Å
Co ×4 at 0.5000 0.3846 0.5000; neighbours 4 O at 1.72–1.88 Å
Co ×4 at 0.3906 0.0000 0.0000; neighbours 4 O at 1.80–1.82 Å
O ×4 at 0.0959 0.0000 0.5000; neighbours 2 Co at 1.88 Å, 4 Li at 1.96–2.47 Å
O ×8 at 0.3955 0.2945 0.5000; neighbours 1 Co at 1.72 Å, 3 Li at 1.89–1.99 Å
O ×8 at 0.2902 0.1028 0.0000; neighbours 1 Co at 1.80 Å, 4 Li at 1.86–1.92 Å
O ×4 at 0.5000 0.0967 0.0000; neighbours 2 Co at 1.82 Å, 2 Li at 1.94 Å
Volume 132.2 Å³ per formula unit, formation energy -1.655 eV/atom